## Ternary sulfides from La2S3 and sulfides of the alkali metals (calculated, machine-learned potential, ±9 kJ/mol)

| element | reaction | reaction energy per formula unit formed (kJ/mol) |
| --- | --- | --- |
| Na | Na2S + La2S3 → 2 NaLaS2 | -26 |
| K | K2S + La2S3 → 2 KLaS2 | -54 |
| Rb | Rb2S + La2S3 → 2 RbLaS2 | -56 |
| Cs | Cs2S + La2S3 → 2 CsLaS2 | -52 |

* * *

## Ternary oxides from Li2O and oxides of the alkali metals (±0.05 eV)

{"element": "K", "reaction": "K2O + Li2O ⟶ 2 KLiO", "energy per formula unit of product (eV)": "0.03", "change in volume (%)": "−1.9"}
{"element": "Rb", "reaction": "Rb2O + Li2O ⟶ 2 RbLiO", "energy per formula unit of product (eV)": "0.00", "change in volume (%)": "0.3"}
{"element": "Cs", "reaction": "Cs2O + Li2O ⟶ 2 CsLiO", "energy per formula unit of product (eV)": "0.10", "change in volume (%)": "−4.3"}

* * *

## Ternary fluorides from LuF3 and fluorides of the alkali metals (±10 kJ/mol)

K: reaction KF + 3 LuF3 → KLu3F10; energy per formula unit of product -116 kJ/mol. Rb: reaction RbF + 3 LuF3 → RbLu3F10; energy per formula unit of product -76 kJ/mol. Cs: reaction CsF + 3 LuF3 → CsLu3F10; energy per formula unit of product -88 kJ/mol.

* * *

## Ternary tellurides from Na2Te and tellurides of the alkali metals (±9 kJ/mol)

- Li: reaction Li2Te + Na2Te = 2 NaLiTe, energy per formula unit of product −6 kJ/mol
- K: reaction K2Te + Na2Te = 2 KNaTe, energy per formula unit of product −12 kJ/mol
- Cs: reaction Cs2Te + Na2Te = 2 CsNaTe, energy per formula unit of product −17 kJ/mol

* * *

## Ternary oxides from Nd2O3 and oxides of the alkali metals (±6 kJ/mol)

| element | reaction | reaction energy per formula unit formed (kJ/mol) |
| --- | --- | --- |
| Li | Li2O + Nd2O3 ⟶ 2 LiNdO2 | 2 |
| Na | Na2O + Nd2O3 ⟶ 2 NaNdO2 | −38 |
| K | K2O + Nd2O3 ⟶ 2 KNdO2 | −58 |
| Rb | Rb2O + Nd2O3 ⟶ 2 RbNdO2 | −57 |
| Cs | Cs2O + Nd2O3 ⟶ 2 CsNdO2 | −40 |

* * *

## Ternary iodides from SrI2 and iodides of the alkali metals (±0.06 eV)

element  reaction                reaction energy per formula unit formed (eV)  change in volume (%)
K        KI + 2 SrI2 ⟶ KSr2I5    −0.07                                         −7.0
Rb       RbI + 2 SrI2 ⟶ RbSr2I5  −0.17                                         −8.3
Cs       CsI + 2 SrI2 ⟶ CsSr2I5  −0.20                                         −4.3